Crystal structures (calculated, machine-learned potential, ±0.05 eV per atom)

### CuTiP2O8
Space group P1 (No. 1), 36 atoms in the conventional cell
Cell: a = 8.219 Å, b = 8.280 Å, c = 8.486 Å, α = 117.76 °, β = 92.24 °, γ = 118.08 °
Ti ×1 at 0.6444 0.7066 0.3514
Ti ×1 at 0.8591 0.2878 0.1473
Ti ×1 at 0.3565 0.2939 0.6504
Cu ×1 at 0.0044 0.9965 0.9947
Cu ×1 at 0.1375 0.7033 0.8429
Cu ×1 at 0.5033 0.9982 0.4997
P ×1 at 0.5441 0.8029 0.7553
P ×1 at 0.2422 0.4796 0.0319
P ×1 at 0.9361 0.2088 0.4625
P ×1 at 0.0579 0.7883 0.5348
P ×1 at 0.7567 0.5198 0.9632
P ×1 at 0.4576 0.2115 0.2570
O ×1 at 0.3116 0.3609 0.8784
O ×1 at 0.1094 0.1988 0.5242
O ×1 at 0.4877 0.5686 0.6890
O ×1 at 0.7449 0.9635 0.9152
O ×1 at 0.3942 0.8427 0.8188
O ×1 at 0.5689 0.8340 0.5882
O ×1 at 0.0769 0.2927 0.0440
O ×1 at 0.3981 0.6404 0.2282
O ×1 at 0.0164 0.5679 0.3743
O ×1 at 0.7348 0.0087 0.4225
O ×1 at 0.0542 0.8140 0.7217
O ×1 at 0.8223 0.3980 0.0122
O ×1 at 0.1823 0.6011 0.9882
O ×1 at 0.9401 0.1780 0.2697
O ×1 at 0.2599 0.9696 0.5563
O ×1 at 0.9450 0.4056 0.6043
O ×1 at 0.5980 0.3422 0.7700
O ×1 at 0.9177 0.7092 0.9610
O ×1 at 0.4448 0.1680 0.4162
O ×1 at 0.6191 0.1856 0.1870
O ×1 at 0.2656 0.0716 0.1039
O ×1 at 0.5340 0.4541 0.3482
O ×1 at 0.8997 0.8152 0.4721
O ×1 at 0.6747 0.6123 0.1155
Volume 141.8 Å³ per formula unit, formation energy -29.01 eV per formula unit

---

### Li3BiS4
Space group Pnma (No. 62), 32 atoms in the conventional cell
Cell: a = 7.006 Å, b = 10.018 Å, c = 9.630 Å
Li ×8 at 0.2181 0.9159 0.7122
Li ×4 at 0.1975 0.2500 0.8923
Bi ×4 at 0.2561 0.2500 0.5146
S ×4 at 0.9963 0.7500 0.3079
S ×8 at 0.1445 0.0220 0.9807
S ×4 at 0.0455 0.2500 0.2993
Volume 169.0 Å³ per formula unit, formation energy -6.93 eV per formula unit

---

### Na3Y2Ta2SiP5O24
Space group P1 (No. 1), 111 atoms in the conventional cell
Cell: a = 8.866 Å, b = 8.888 Å, c = 22.608 Å, α = 89.50 °, β = 89.57 °, γ = 60.59 °
Na: neighbours 5 to 8 O at 2.24–3.02 Å
Y: neighbours 6 O at 2.09–2.27 Å
Ta: neighbours 6 O at 1.87–2.11 Å
Si: neighbours 4 O at 1.57–1.71 Å
P: neighbours 4 O at 1.48–1.60 Å
O: neighbours 0 to 1 P at 1.48–1.60 Å, 0 to 1 Ta at 1.87–2.11 Å, 0 to 2 Na at 2.24–3.02 Å, 0 to 1 Si at 1.57–1.71 Å, 0 to 1 Y at 2.09–2.27 Å
Volume 517.2 Å³ per formula unit, formation energy -107.96 eV per formula unit

---

### Mg14YSnO16
Space group Pm (No. 6), 32 atoms in the conventional cell
Cell: a = 8.234 Å, b = 4.106 Å, c = 10.476 Å, β = 91.29 °
Y ×1 at 0.0173 0.5000 0.0246
Mg ×1 at 0.9975 0.5000 0.5319
Mg ×1 at 0.4981 0.5000 0.5193
Mg ×1 at 0.7516 0.0000 0.9189
Mg ×1 at 0.2622 0.0000 0.9143
Mg ×1 at 0.7478 0.0000 0.5151
Mg ×1 at 0.2460 0.0000 0.5160
Mg ×1 at 0.0024 0.0000 0.7288
Mg ×1 at 0.5034 0.0000 0.7215
Mg ×1 at 0.9921 0.0000 0.3080
Mg ×1 at 0.4901 0.0000 0.3197
Mg ×1 at 0.7516 0.5000 0.7282
Mg ×1 at 0.2558 0.5000 0.7222
Mg ×1 at 0.7364 0.5000 0.3107
Mg ×1 at 0.2481 0.5000 0.3096
Sn ×1 at 0.4947 0.5000 0.0278
O ×1 at 0.0024 0.5000 0.7208
O ×1 at 0.5043 0.5000 0.7122
O ×1 at 0.9874 0.5000 0.2490
O ×1 at 0.4929 0.5000 0.3242
O ×1 at 0.7555 0.0000 0.7266
O ×1 at 0.2501 0.0000 0.7226
O ×1 at 0.7431 0.0000 0.3107
O ×1 at 0.2385 0.0000 0.3193
O ×1 at 0.0096 0.0000 0.9460
O ×1 at 0.5071 0.0000 0.9283
O ×1 at 0.9954 0.0000 0.5107
O ×1 at 0.4985 0.0000 0.5195
O ×1 at 0.7659 0.5000 0.9400
O ×1 at 0.2593 0.5000 0.9238
O ×1 at 0.7544 0.5000 0.5136
O ×1 at 0.2405 0.5000 0.5159
Volume 354.0 Å³ per formula unit, formation energy -92.09 eV per formula unit

---

### Mn4OF6
Space group P4_2/nmc (No. 137), 22 atoms in the conventional cell, origin choice 2
Cell: a = 7.135 Å, c = 5.124 Å
Mn ×8 at 0.7500 0.9986 0.0534
O ×2 at 0.7500 0.2500 0.2500
F ×4 at 0.7500 0.7500 0.8272
F ×8 at 0.5403 0.4597 0.7500
Volume 130.4 Å³ per formula unit, formation energy -30.83 eV per formula unit
Same arrangement of atoms: Li6FeN4, Li6TeN4, Li6OsN4, Li6MoN4

---

### TbNiB4
Space group I4/mmm (No. 139), 48 atoms in the conventional cell
Cell: a = 7.514 Å, c = 8.514 Å
Tb ×4 at 0.5000 0.5000 0.7021
Tb ×4 at 0.5000 0.0000 0.7500
Ni ×8 at 0.2729 0.5000 0.0000
B ×16 at 0.2762 0.1116 0.0000
B ×16 at 0.2665 0.2665 0.1526
Volume 60.1 Å³ per formula unit, formation energy -3.61 eV per formula unit
Same arrangement of atoms: YNiB4, DyNiB4, GdNiB4, UNiB4